## Relaxed crystal structures (computed, machine-learned potential, ±0.7 kcal/mol per atom)

### RhCl3
Space group C2/m (No. 12), 16 atoms in the conventional cell
Cell: a = 5.925 Å, b = 10.263 Å, c = 5.955 Å, β = 108.74 °
Rh ×4; neighbours 6 Cl at 2.33 Å
Cl ×8; neighbours 2 Rh at 2.33 Å
Cl ×4; neighbours 2 Rh at 2.33 Å
Volume 85.7 Å³ per formula unit, formation energy -74 kcal/mol

### RhSCl5
Space group C2/c (No. 15), 168 atoms in the conventional cell
Cell: a = 26.031 Å, b = 6.705 Å, c = 26.705 Å, β = 119.12 °
Rh ×8; neighbours 1 S at 2.25 Å, 5 Cl at 2.30–2.38 Å
Rh ×8; neighbours 1 S at 2.26 Å, 5 Cl at 2.30–2.37 Å
Rh ×8; neighbours 1 S at 2.27 Å, 5 Cl at 2.30–2.38 Å
S ×8; neighbours 2 Cl at 2.01 Å, 1 Rh at 2.26 Å
S ×8; neighbours 2 Cl at 2.00–2.03 Å, 1 Rh at 2.27 Å
S ×8; neighbours 2 Cl at 2.00 Å, 1 Rh at 2.25 Å
Cl ×8; neighbours 2 Rh at 2.38 Å
Cl ×8; neighbours 1 S at 2.02 Å
Cl ×8; neighbours 1 S at 2.01 Å
Cl ×8; neighbours 2 Rh at 2.35–2.38 Å
Cl ×8; neighbours 1 Rh at 2.30 Å
Cl ×8; neighbours 1 S at 2.01 Å
Cl ×8; neighbours 2 Rh at 2.32–2.34 Å
Cl ×8; neighbours 2 Rh at 2.33 Å
Cl ×8; neighbours 1 S at 2.03 Å
Cl ×8; neighbours 1 S at 2.00 Å
Cl ×8; neighbours 1 Rh at 2.30 Å
Cl ×8; neighbours 2 Rh at 2.33 Å
Cl ×8; neighbours 1 S at 2.00 Å
Cl ×8; neighbours 2 Rh at 2.36 Å
Cl ×8; neighbours 1 Rh at 2.30 Å
Volume 169.7 Å³ per formula unit, formation energy -90 kcal/mol

### RhTe7Cl7
Space group P-1 (No. 2), 30 atoms in the conventional cell
Cell: a = 9.121 Å, b = 9.947 Å, c = 11.188 Å, α = 69.21 °, β = 67.02 °, γ = 66.10 °
Te ×2; neighbours 1 Rh at 2.68 Å, 2 Te at 2.80 Å
Te ×2; neighbours 3 Te at 2.77–3.05 Å
Te ×2; neighbours 3 Te at 2.78–2.93 Å
Te ×2; neighbours 1 Rh at 2.63 Å, 2 Te at 2.77 Å
Te ×2; neighbours 2 Rh at 2.66–2.68 Å, 2 Te at 2.93–3.05 Å
Te ×2; neighbours 4 Cl at 2.44–2.75 Å
Te ×2; neighbours 3 Cl at 2.34–2.55 Å, 1 Rh at 2.63 Å
Rh ×2; neighbours 5 Te at 2.63–2.68 Å
Cl ×2; neighbours 1 Te at 2.75 Å
Cl ×2; neighbours 1 Te at 2.51 Å
Cl ×2; neighbours 1 Te at 2.44 Å
Cl ×2; neighbours 1 Te at 2.60 Å
Cl ×2; neighbours 1 Te at 2.55 Å
Cl ×2; neighbours 1 Te at 2.34 Å
Cl ×2; neighbours 1 Te at 2.55 Å
Volume 415.4 Å³ per formula unit, formation energy -179 kcal/mol

### RhTeCl
Space group C2/m (No. 12), 12 atoms in the conventional cell
Cell: a = 12.928 Å, b = 3.636 Å, c = 6.615 Å, β = 118.76 °
Te ×4; neighbours 3 Rh at 2.55 Å
Rh ×4; neighbours 3 Cl at 2.50–2.52 Å, 3 Te at 2.55 Å
Cl ×4; neighbours 3 Rh at 2.50–2.52 Å
Volume 68.2 Å³ per formula unit, formation energy -43 kcal/mol

### RuS4Cl12
Space group P2_1/c (No. 14), 68 atoms in the conventional cell
Cell: a = 10.330 Å, b = 11.670 Å, c = 14.873 Å, β = 104.94 °
Ru ×4; neighbours 3 S at 2.25–2.27 Å, 3 Cl at 2.36–2.38 Å
S ×4; neighbours 2 Cl at 2.03 Å, 1 Ru at 2.27 Å
S ×4; neighbours 1 Cl at 2.00 Å, 1 S at 2.11 Å
S ×4; neighbours 2 Cl at 2.04–2.07 Å, 1 Ru at 2.25 Å
S ×4; neighbours 2 Cl at 2.04 Å, 1 Ru at 2.25 Å
Cl ×4; neighbours 1 S at 2.04 Å
Cl ×4; neighbours 1 Ru at 2.38 Å
Cl ×4; neighbours 1 S at 2.05 Å
Cl ×4; neighbours 1 S at 2.03 Å
Cl ×4; neighbours 1 Ru at 2.36 Å
Cl ×4; neighbours 1 Cl at 1.99 Å
Cl ×4; neighbours 1 S at 2.00 Å
Cl ×4; neighbours 1 S at 2.04 Å
Cl ×4; neighbours 1 Cl at 1.99 Å
Cl ×4; neighbours 1 Ru at 2.38 Å
Cl ×4; neighbours 1 S at 2.07 Å
Cl ×4; neighbours 1 S at 2.04 Å
Volume 433.1 Å³ per formula unit, formation energy -117 kcal/mol

### Ru2S4Cl13
Space group P2_1/c (No. 14), 152 atoms in the conventional cell
Cell: a = 8.862 Å, b = 13.780 Å, c = 32.918 Å, β = 100.46 °
Ru ×4; neighbours 3 S at 2.23–2.26 Å, 3 Cl at 2.41–2.44 Å
Ru ×4; neighbours 5 Cl at 2.23–2.42 Å, 1 S at 2.35 Å
Ru ×4; neighbours 1 S at 2.23 Å, 5 Cl at 2.29–2.44 Å
Ru ×4; neighbours 3 S at 2.10–2.46 Å, 3 Cl at 2.27–2.47 Å
S ×4; neighbours 2 Cl at 2.00 Å, 1 Ru at 2.30 Å
S ×4; neighbours 2 Cl at 2.04–2.06 Å, 1 Ru at 2.26 Å
S ×4; neighbours 2 Cl at 2.03–2.05 Å, 1 Ru at 2.23 Å
S ×4; neighbours 2 Cl at 2.02 Å
S ×4; neighbours 1 Cl at 2.02 Å, 2 Ru at 2.35–2.46 Å
S ×4; neighbours 1 Cl at 2.01 Å, 1 Ru at 2.10 Å
S ×4; neighbours 2 Cl at 2.02 Å, 1 Ru at 2.23 Å
S ×4; neighbours 2 Cl at 2.01 Å, 1 Ru at 2.25 Å
Cl ×4; neighbours 1 Ru at 2.29 Å
Cl ×4; neighbours 1 S at 2.02 Å
Cl ×4; neighbours 1 Ru at 2.32 Å
Cl ×4; neighbours 1 S at 2.02 Å
Cl ×4; neighbours 1 Ru at 2.27 Å
Cl ×4; neighbours 1 S at 2.03 Å
Cl ×4; neighbours 1 S at 2.02 Å
Cl ×4; neighbours 2 Ru at 2.39–2.41 Å
Cl ×4
Cl ×4; neighbours 1 S at 2.05 Å
Cl ×4; neighbours 2 Ru at 2.42 Å
Cl ×4; neighbours 2 Ru at 2.41–2.47 Å
Cl ×4; neighbours 1 S at 2.04 Å
Cl ×4; neighbours 1 S at 2.01 Å
Cl ×4; neighbours 1 S at 2.06 Å
Cl ×4; neighbours 1 Ru at 2.23 Å
Cl ×4; neighbours 1 S at 2.02 Å
Cl ×4; neighbours 1 Ru at 2.30 Å
Cl ×4; neighbours 1 S at 2.03 Å
Cl ×4; neighbours 2 Ru at 2.41–2.43 Å
Cl ×4; neighbours 1 S at 2.02 Å
Cl ×4; neighbours 1 S at 2.00 Å
Cl ×4; neighbours 1 S at 2.01 Å
Cl ×4; neighbours 1 Ru at 2.26 Å
Cl ×4; neighbours 2 Ru at 2.44 Å
Cl ×4; neighbours 1 S at 2.03 Å
Volume 494.1 Å³ per formula unit, formation energy -154 kcal/mol

* * *

## Relaxed crystal structures (±0.03 eV per atom)

### RuTe8Cl2
Space group C2/c (No. 15), 44 atoms in the conventional cell
Cell: a = 9.147 Å, b = 14.258 Å, c = 10.500 Å, β = 113.51 °
Te ×8; neighbours 1 Ru at 2.64 Å, 2 Te at 2.75–2.80 Å
Te ×8; neighbours 1 Ru at 2.63 Å, 2 Te at 2.84 Å
Te ×8; neighbours 1 Ru at 2.66 Å, 2 Te at 2.78–2.84 Å
Te ×8; neighbours 2 Te at 2.75–2.78 Å
Ru ×4; neighbours 6 Te at 2.63–2.66 Å
Cl ×4
Cl ×4
Volume 313.9 Å³ per formula unit, formation energy -2.80 eV per formula unit

### S3Cl
Space group Cm (No. 8), 16 atoms in the conventional cell
Cell: a = 9.828 Å, b = 7.968 Å, c = 5.998 Å, β = 121.17 °
S ×4; neighbours 2 S at 2.03–2.17 Å
S ×2; neighbours 2 S at 2.08 Å
S ×4; neighbours 2 S at 2.03–2.08 Å
S ×2; neighbours 2 Cl at 2.12–2.38 Å, 2 S at 2.17 Å
Cl ×2; neighbours 1 S at 2.38 Å
Cl ×2; neighbours 1 S at 2.12 Å
Volume 100.5 Å³ per formula unit, formation energy -0.01 eV per formula unit

### SCl2
Space group P2_12_12_1 (No. 19), 24 atoms in the conventional cell
Cell: a = 3.892 Å, b = 9.133 Å, c = 17.429 Å
S ×4; neighbours 2 Cl at 2.02 Å
S ×4; neighbours 2 Cl at 2.01 Å
Cl ×4; neighbours 1 S at 2.02 Å
Cl ×4; neighbours 1 S at 2.02 Å
Cl ×4; neighbours 1 S at 2.02 Å
Cl ×4; neighbours 1 S at 2.01 Å
Volume 77.4 Å³ per formula unit, formation energy -0.64 eV per formula unit

### Sm3SiS6Cl
Space group Pnma (No. 62), 88 atoms in the conventional cell
Cell: a = 12.265 Å, b = 10.235 Å, c = 16.023 Å
Sm ×4; neighbours 8 S at 2.82–3.15 Å
Sm ×8; neighbours 7 S at 2.71–3.30 Å, 1 Cl at 2.78 Å
Sm ×8; neighbours 6 S at 2.71–3.00 Å, 2 Cl at 2.83–2.88 Å
Sm ×4; neighbours 8 S at 2.71–3.74 Å
Si ×4; neighbours 4 S at 2.11–2.14 Å
Si ×4; neighbours 4 S at 2.10 Å
S ×4; neighbours 1 Si at 2.10 Å, 4 Sm at 2.92–3.74 Å
S ×8; neighbours 1 Si at 2.11 Å, 3 Sm at 2.93–3.00 Å
S ×8; neighbours 4 Sm at 2.71–2.90 Å
S ×4; neighbours 1 Si at 2.14 Å, 3 Sm at 2.88–2.92 Å
S ×8; neighbours 1 Si at 2.11 Å, 3 Sm at 2.86–3.00 Å
S ×4; neighbours 1 Si at 2.11 Å, 3 Sm at 2.94–3.15 Å
S ×4; neighbours 1 Si at 2.11 Å, 3 Sm at 2.90–2.93 Å
S ×4; neighbours 5 Sm at 2.71–3.30 Å
S ×4; neighbours 4 Sm at 2.71–2.82 Å
Cl ×8; neighbours 3 Sm at 2.78–2.88 Å
Volume 251.4 Å³ per formula unit, formation energy -22.15 eV per formula unit

### Sn5S4Cl2
Space group P1 (No. 1), 22 atoms in the conventional cell
Cell: a = 5.884 Å, b = 5.951 Å, c = 17.109 Å, α = 83.60 °, β = 84.24 °, γ = 76.29 °
Sn ×1; neighbours 4 S at 2.53–3.24 Å, 1 Cl at 2.94 Å
Sn ×1; neighbours 4 S at 2.58–3.27 Å, 1 Cl at 3.19 Å
Sn ×1; neighbours 4 S at 2.50–3.27 Å, 1 Cl at 2.84 Å
Sn ×1; neighbours 4 S at 2.60–3.24 Å, 1 Cl at 3.24 Å
Sn ×1; neighbours 4 S at 2.61–3.22 Å, 1 Cl at 3.10 Å
Sn ×1; neighbours 4 S at 2.60–3.24 Å, 1 Cl at 3.15 Å
Sn ×1; neighbours 4 S at 2.57–3.30 Å, 1 Cl at 3.05 Å
Sn ×1; neighbours 4 S at 2.62–3.21 Å, 1 Cl at 3.18 Å
Sn ×1; neighbours 2 Cl at 2.54–2.57 Å, 2 S at 2.70–3.23 Å
Sn ×1; neighbours 2 Cl at 2.51–2.59 Å, 2 S at 2.74–3.18 Å
S ×1; neighbours 4 Sn at 2.53–3.24 Å
S ×1; neighbours 4 Sn at 2.58–3.22 Å
S ×1; neighbours 4 Sn at 2.50–3.21 Å
S ×1; neighbours 4 Sn at 2.60–3.30 Å
S ×1; neighbours 5 Sn at 2.61–3.27 Å
S ×1; neighbours 5 Sn at 2.60–3.24 Å
S ×1; neighbours 5 Sn at 2.57–3.24 Å
S ×1; neighbours 5 Sn at 2.62–3.27 Å
Cl ×1; neighbours 3 Sn at 2.54–3.15 Å
Cl ×1; neighbours 3 Sn at 2.51–3.18 Å
Cl ×1; neighbours 3 Sn at 2.57–3.24 Å
Cl ×1; neighbours 3 Sn at 2.59–3.19 Å
Volume 288.3 Å³ per formula unit, formation energy -7.19 eV per formula unit

### Sn5S4Cl2
Space group P-1 (No. 2), 22 atoms in the conventional cell
Cell: a = 7.194 Å, b = 8.975 Å, c = 10.645 Å, α = 99.38 °, β = 108.75 °, γ = 113.26 °
Sn ×2; neighbours 4 S at 2.60–3.32 Å, 1 Cl at 3.30 Å
Sn ×2; neighbours 3 S at 2.62 Å
Sn ×2; neighbours 3 S at 2.53–2.67 Å
Sn ×2; neighbours 3 Cl at 2.52–3.37 Å, 3 S at 2.65–3.29 Å
Sn ×2; neighbours 3 Cl at 2.56–3.31 Å, 3 S at 2.60–3.04 Å
S ×2; neighbours 4 Sn at 2.66–2.83 Å
S ×2; neighbours 4 Sn at 2.60–3.29 Å
S ×2; neighbours 4 Sn at 2.60–3.04 Å
S ×2; neighbours 4 Sn at 2.53–3.32 Å
Cl ×2; neighbours 3 Sn at 2.52–3.31 Å
Cl ×2; neighbours 4 Sn at 2.56–3.37 Å
Volume 281.8 Å³ per formula unit, formation energy -6.62 eV per formula unit